Crystal structures (calculated, ±3 kJ/mol per atom)

CuTbW2O8
Space group P-1 (No. 2), 24 atoms in the conventional cell
Cell: a = 7.045 Å, b = 7.230 Å, c = 7.293 Å, α = 114.27 °, β = 116.14 °, γ = 90.82 °
Tb ×2 at 0.1770 0.2804 0.4447; neighbours 8 O at 2.28–2.61 Å
Cu ×2 at 0.7285 0.2994 0.9234; neighbours 4 O at 1.96–2.47 Å
W ×2 at 0.2588 0.2973 0.0207; neighbours 6 O at 1.77–2.13 Å
W ×2 at 0.6513 0.1125 0.2970; neighbours 6 O at 1.76–2.26 Å
O ×2 at 0.5464 0.4552 0.7510; neighbours 1 W at 1.82 Å, 1 Cu at 2.07 Å, 1 Tb at 2.41 Å
O ×2 at 0.0385 0.3053 0.0856; neighbours 1 W at 1.81 Å, 1 Cu at 1.96 Å, 1 Tb at 2.45 Å
O ×2 at 0.1744 0.3361 0.7746; neighbours 1 W at 1.77 Å, 1 Tb at 2.28 Å, 1 Cu at 2.47 Å
O ×2 at 0.8211 0.3713 0.4490; neighbours 1 W at 1.80 Å, 2 Tb at 2.31–2.61 Å
O ×2 at 0.6147 0.8209 0.7364; neighbours 2 W at 1.88–2.13 Å, 1 Tb at 2.32 Å
O ×2 at 0.4852 0.8280 0.0135; neighbours 3 W at 2.04–2.26 Å, 1 Cu at 2.06 Å
O ×2 at 0.7148 0.0191 0.4996; neighbours 1 W at 1.76 Å, 1 Tb at 2.44 Å
O ×2 at 0.8648 0.0184 0.2007; neighbours 2 W at 1.95–2.06 Å, 1 Tb at 2.29 Å
Volume 147.6 Å³ per formula unit, formation energy -2809 kJ/mol

CuTbW2O8
Space group P-1 (No. 2), 72 atoms in the conventional cell
Cell: a = 6.749 Å, b = 9.824 Å, c = 15.290 Å, α = 73.27 °, β = 87.23 °, γ = 72.09 °
Tb ×2 at 0.6468 0.0470 0.6541; neighbours 8 O at 2.24–2.59 Å
Tb ×2 at 0.9788 0.3873 0.3367; neighbours 8 O at 2.26–2.92 Å
Tb ×2 at 0.6808 0.2963 0.0007; neighbours 8 O at 2.23–2.65 Å
Cu ×2 at 0.3427 0.3349 0.1689; neighbours 2 O at 1.86–1.87 Å
Cu ×2 at 0.1650 0.1737 0.8333; neighbours 2 O at 1.83 Å
Cu ×1 at 0.5000 0.5000 0.5000; neighbours 2 O at 1.84 Å
Cu ×1 at 0.0000 0.0000 0.0000; neighbours 4 O at 1.82–2.47 Å
W ×2 at 0.8323 0.5576 0.0715; neighbours 6 O at 1.73–2.34 Å
W ×2 at 0.8483 0.1013 0.2639; neighbours 6 O at 1.76–2.17 Å
W ×2 at 0.0226 0.2442 0.6085; neighbours 6 O at 1.76–2.28 Å
W ×2 at 0.3535 0.5926 0.2749; neighbours 6 O at 1.76–2.26 Å
W ×2 at 0.4996 0.7670 0.6039; neighbours 6 O at 1.74–2.23 Å
W ×2 at 0.3385 0.0841 0.0635; neighbours 6 O at 1.74–2.37 Å
O ×2 at 0.4220 0.9775 0.1748; neighbours 1 W at 1.74 Å, 1 Tb at 2.59 Å
O ×2 at 0.3459 0.2739 0.0633; neighbours 1 Cu at 1.87 Å, 2 W at 1.88–2.34 Å, 1 Tb at 2.46 Å
O ×2 at 0.9120 0.4197 0.9906; neighbours 2 W at 1.97–2.03 Å, 1 Tb at 2.23 Å
O ×2 at 0.9404 0.8818 0.9390; neighbours 1 W at 1.81 Å, 1 Cu at 1.82 Å, 1 Tb at 2.65 Å
O ×2 at 0.7609 0.2533 0.3337; neighbours 2 W at 2.00 Å, 1 Tb at 2.26 Å
O ×2 at 0.3758 0.8767 0.4987; neighbours 1 W at 1.74 Å, 1 Tb at 2.24 Å
O ×2 at 0.6242 0.5600 0.2760; neighbours 1 W at 1.76 Å, 1 Tb at 2.51 Å
O ×2 at 0.0484 0.6043 0.3269; neighbours 2 W at 1.94–2.15 Å, 1 Tb at 2.28 Å
O ×2 at 0.5908 0.5092 0.0746; neighbours 1 W at 1.83 Å, 2 Tb at 2.26–2.56 Å
O ×2 at 0.2926 0.2161 0.6095; neighbours 1 W at 1.76 Å, 1 Tb at 2.45 Å
O ×2 at 0.5660 0.5784 0.5865; neighbours 1 Cu at 1.84 Å, 2 W at 1.86–2.26 Å
O ×2 at 0.9070 0.8580 0.7458; neighbours 1 W at 1.80 Å, 2 Tb at 2.29–2.92 Å
O ×2 at 0.9991 0.9414 0.3906; neighbours 2 W at 1.87–2.17 Å, 1 Tb at 2.48 Å
O ×2 at 0.2715 0.6904 0.1588; neighbours 1 W at 1.78 Å, 1 Tb at 2.41 Å
O ×2 at 0.3847 0.9294 0.9973; neighbours 2 W at 2.00–2.03 Å, 1 Tb at 2.38 Å, 1 Cu at 2.47 Å
O ×2 at 0.7271 0.2063 0.1554; neighbours 1 W at 1.76 Å, 1 Tb at 2.27 Å
O ×2 at 0.0959 0.0865 0.7533; neighbours 1 Cu at 1.83 Å, 2 W at 1.86–2.28 Å
O ×2 at 0.0670 0.6488 0.5052; neighbours 1 W at 1.78 Å, 1 Tb at 2.36 Å
O ×2 at 0.0480 0.5522 0.8231; neighbours 1 W at 1.73 Å, 1 Tb at 2.34 Å
O ×2 at 0.2442 0.2539 0.9160; neighbours 2 W at 1.83–2.37 Å, 1 Cu at 1.84 Å
O ×2 at 0.7124 0.2595 0.6625; neighbours 2 W at 1.89–2.19 Å, 1 Tb at 2.30 Å
O ×2 at 0.6734 0.5980 0.7285; neighbours 1 Cu at 1.86 Å, 2 W at 1.95–2.23 Å, 1 Tb at 2.53 Å
O ×2 at 0.7424 0.8139 0.5951; neighbours 1 W at 1.82 Å, 2 Tb at 2.29–2.59 Å
O ×2 at 0.4237 0.9097 0.6794; neighbours 2 W at 2.00 Å, 1 Tb at 2.26 Å
Volume 153.8 Å³ per formula unit, formation energy -2783 kJ/mol